# Crystal structures of La5Ti5O17 (calculated, from a machine-learned potential, ±4 kcal/mol)

a) P2_1/c, 336.3 Å³ per formula unit, energy above the lowest 0.0 kcal/mol
   La: 8 to 12 O at 2.38–3.41 Å
   Ti: 6 O at 1.76–2.27 Å
   O: 1 to 2 Ti at 1.76–2.27 Å, 2 to 4 La at 2.38–3.41 Å

b) Pmn2_1, 335.1 Å³ per formula unit, energy above the lowest 4.8 kcal/mol
   La: 10 to 12 O at 2.42–3.39 Å
   Ti: 6 O at 1.79–2.22 Å
   O: 1 to 2 Ti at 1.79–2.22 Å, 2 to 4 La at 2.42–3.39 Å